# Crystal structures (calculated, from a machine-learned potential, ±1.2 kcal/mol per atom)

### Hf2MnCo
Space group Fm-3m (No. 225), 16 atoms in the conventional cell
Cell: a = 6.293 Å
Hf ×8; neighbours 4 Co at 2.72 Å, 4 Mn at 2.72 Å, 6 Hf at 3.15 Å
Mn ×4; neighbours 8 Hf at 2.72 Å, 6 Co at 3.15 Å
Co ×4; neighbours 8 Hf at 2.72 Å, 6 Mn at 3.15 Å
Volume 62.3 Å³ per formula unit, formation energy -27 kcal/mol

---

### Sr2CuS2Cl2
Space group I4/mmm (No. 139), 14 atoms in the conventional cell
Cell: a = 4.559 Å, c = 15.692 Å
Sr ×4; neighbours 5 Cl at 2.92–3.37 Å, 4 S at 3.01 Å
Cu ×2; neighbours 4 S at 2.28 Å
S ×4; neighbours 2 Cu at 2.28 Å, 4 Sr at 3.01 Å
Cl ×4; neighbours 5 Sr at 2.92–3.37 Å
Volume 163.1 Å³ per formula unit, formation energy -310 kcal/mol

---

### CaMnSe2
Space group R-3m (No. 166), 12 atoms in the conventional cell
Cell: a = 4.019 Å, c = 19.569 Å
Ca ×3; neighbours 6 Se at 2.92 Å
Mn ×3; neighbours 6 Se at 2.76 Å
Se ×6; neighbours 3 Mn at 2.76 Å, 3 Ca at 2.92 Å
Volume 91.2 Å³ per formula unit, formation energy -149 kcal/mol

---

# Crystal structures (±0.03 eV/atom)

MgCu4Dy2O8
Space group I-4 (No. 82), 30 atoms in the conventional cell
Cell: a = 5.599 Å, c = 11.252 Å
Dy ×2; neighbours 8 O at 2.35–2.51 Å
Dy ×2; neighbours 8 O at 2.37–2.54 Å
Mg ×2; neighbours 4 O at 2.02 Å
Cu ×8; neighbours 3 O at 1.84–1.90 Å
O ×8; neighbours 2 Cu at 1.84–1.90 Å, 2 Dy at 2.35–2.54 Å
O ×8; neighbours 1 Cu at 1.85 Å, 1 Mg at 2.02 Å, 2 Dy at 2.37–2.51 Å
Volume 176.4 Å³ per formula unit, formation energy -1.828 eV/atom
Same arrangement of atoms: MgCu4Nd2O8

---

CuHo2B8O16
Space group Pbam (No. 55), 54 atoms in the conventional cell
Cell: a = 6.126 Å, b = 8.397 Å, c = 10.190 Å
Ho ×4; neighbours 8 O at 2.27–2.43 Å
Cu ×2; neighbours 6 O at 1.96–2.38 Å
B ×8; neighbours 3 O at 1.34–1.39 Å
B ×4; neighbours 4 O at 1.46 Å
B ×4; neighbours 3 O at 1.34–1.39 Å
O ×4; neighbours 1 B at 1.34 Å, 2 Ho at 2.34 Å
O ×8; neighbours 1 B at 1.34 Å, 1 Cu at 1.96 Å, 1 Ho at 2.27 Å
O ×8; neighbours 2 B at 1.39–1.47 Å, 1 Ho at 2.41 Å
O ×8; neighbours 2 B at 1.39–1.46 Å, 1 Ho at 2.43 Å
O ×4; neighbours 2 B at 1.39 Å, 1 Cu at 2.38 Å
Volume 262.1 Å³ per formula unit, formation energy -2.861 eV/atom